Lowest-energy products of mixtures of solids, 0 K (computed)

TiF4 + 2 Mg → Ti + 2 MgF2   -582 ± 13 kJ/mol
AsF3 + PbF4 → PbAsF7   -280 ± 6 kJ/mol